## Crystal structures (calculated, ±3 kJ/mol per atom)

CsRb2AuBr6
Space group Fm-3m (No. 225), 40 atoms in the conventional cell
Cell: a = 11.686 Å
Cs ×4 at 0.0000 0.0000 0.0000; neighbours 6 Br at 3.25 Å
Rb ×8 at 0.2500 0.7500 0.7500; neighbours 12 Br at 4.14 Å
Au ×4 at 0.0000 0.5000 0.0000; neighbours 6 Br at 2.59 Å
Br ×24 at 0.7218 0.0000 0.0000; neighbours 1 Au at 2.59 Å, 1 Cs at 3.25 Å, 4 Rb at 4.14 Å
Volume 399.0 Å³ per formula unit, formation energy -1017 kJ/mol
Same arrangement of atoms: Ba2ZnMoO6, Rb2HgScCl6, Pb2InVO6, K2CuGaF6

Cs2RbAuBr6
Space group Fm-3m (No. 225), 40 atoms in the conventional cell
Cell: a = 11.462 Å
Cs ×8 at 0.2500 0.2500 0.2500; neighbours 12 Br at 4.06 Å
Rb ×4 at 0.0000 0.0000 0.0000; neighbours 6 Br at 3.14 Å
Au ×4 at 0.5000 0.0000 0.0000; neighbours 6 Br at 2.59 Å
Br ×24 at 0.7264 0.0000 0.0000; neighbours 1 Au at 2.59 Å, 1 Rb at 3.14 Å, 4 Cs at 4.06 Å
Volume 376.5 Å³ per formula unit, formation energy -1109 kJ/mol
Same arrangement of atoms: K2ScInI6, Pb2ScVO6, CaPb2WO6, Ca2LaSbO6

Rb2GaAuBr6
Space group Fm-3m (No. 225), 40 atoms in the conventional cell
Cell: a = 10.583 Å
Rb ×8 at 0.7500 0.2500 0.7500; neighbours 12 Br at 3.74 Å
Ga ×4 at 0.0000 0.5000 0.0000; neighbours 6 Br at 2.54 Å
Au ×4 at 0.5000 0.5000 0.0000; neighbours 6 Br at 2.75 Å
Br ×24 at 0.7398 0.0000 0.0000; neighbours 1 Ga at 2.54 Å, 1 Au at 2.75 Å, 4 Rb at 3.74 Å
Volume 296.3 Å³ per formula unit, formation energy -1077 kJ/mol
Same arrangement of atoms: Cs2KBiF6, Sr2LaNbO6, Cs2NaCaCl6, Rb2HgBiCl6

K2InAuBr6
Space group Fm-3m (No. 225), 40 atoms in the conventional cell
Cell: a = 10.804 Å
K ×8 at 0.2500 0.2500 0.7500; neighbours 12 Br at 3.82 Å
In ×4 at 0.0000 0.0000 0.0000; neighbours 6 Br at 2.65 Å
Au ×4 at 0.0000 0.5000 0.0000; neighbours 6 Br at 2.75 Å
Br ×24 at 0.7455 0.5000 0.0000; neighbours 1 In at 2.65 Å, 1 Au at 2.75 Å, 4 K at 3.82 Å
Volume 315.3 Å³ per formula unit, formation energy -1054 kJ/mol
Same arrangement of atoms: Ba2SmReO6, Rb2ScAuI6, Cs2AgTaCl6, Sr2InOsO6


## Crystal structure (±0.7 kcal/mol per atom)

### Rb2InAuBr6
Space group Fm-3m (No. 225), 40 atoms in the conventional cell
Cell: a = 10.830 Å
Rb ×8 at 0.7500 0.7500 0.7500; neighbours 12 Br at 3.83 Å
In ×4 at 0.5000 0.5000 0.0000; neighbours 6 Br at 2.66 Å
Au ×4 at 0.0000 0.0000 0.5000; neighbours 6 Br at 2.76 Å
Br ×24 at 0.7453 0.0000 0.5000; neighbours 1 In at 2.66 Å, 1 Au at 2.76 Å, 4 Rb at 3.83 Å
Volume 317.6 Å³ per formula unit, formation energy −264 kcal/mol